## Relaxed crystal structures (computed, from a machine-learned potential, ±0.03 eV per atom)

Cs2NaGaF6
Space group R-3m (No. 166), 60 atoms in the conventional cell
Cell: a = 6.178 Å, c = 29.980 Å
Cs ×6 at 0.0000 0.0000 0.7185
Cs ×6 at 0.0000 0.0000 0.8721
Na ×6 at 0.6667 0.3333 0.7361
Ga ×3 at 0.0000 0.0000 0.0000
Ga ×3 at 0.6667 0.3333 0.8333
F ×18 at 0.0417 0.5208 0.7027
F ×18 at 0.9497 0.4748 0.8711
Volume 165.2 Å³ per formula unit, formation energy -31.04 eV per formula unit

---

Cu2CdGeTe4
Space group I-42m (No. 121), 16 atoms in the conventional cell
Cell: a = 6.130 Å, c = 11.909 Å
Cd ×2 at 0.5000 0.5000 0.0000
Cu ×4 at 0.0000 0.5000 0.2500
Ge ×2 at 0.0000 0.0000 0.0000
Te ×8 at 0.2353 0.2353 0.1354
Volume 223.8 Å³ per formula unit, formation energy -2.02 eV per formula unit